## Crystal structures (calculated, from a machine-learned potential, ±0.03 eV/atom)

### KLaEuWO6
Space group P1 (No. 1), 40 atoms in the conventional cell
Cell: a = 8.255 Å, b = 8.290 Å, c = 8.423 Å, α = 90.69 °, β = 90.40 °, γ = 90.05 °
K ×1 at 0.4832 0.4950 0.9987; neighbours 10 O at 2.63–3.18 Å
K ×1 at 0.5099 0.0033 0.5058; neighbours 12 O at 2.69–3.52 Å
K ×1 at 0.0150 0.0035 0.5010; neighbours 10 O at 2.65–3.13 Å
K ×1 at 0.9880 0.4974 0.0013; neighbours 11 O at 2.71–3.33 Å
La ×1 at 0.9619 0.4994 0.5015; neighbours 8 O at 2.42–3.22 Å
La ×1 at 0.5392 0.0031 0.0004; neighbours 8 O at 2.42–3.14 Å
La ×1 at 0.0141 0.9967 0.9771; neighbours 8 O at 2.38–3.30 Å
La ×1 at 0.4827 0.4912 0.4853; neighbours 9 O at 2.40–3.34 Å
Eu ×1 at 0.7503 0.2542 0.7544; neighbours 6 O at 2.33–2.42 Å
Eu ×1 at 0.7486 0.7522 0.2532; neighbours 6 O at 2.24–2.34 Å
Eu ×1 at 0.2435 0.2460 0.2432; neighbours 6 O at 2.25–2.33 Å
Eu ×1 at 0.2558 0.7460 0.7444; neighbours 6 O at 2.24–2.36 Å
W ×1 at 0.2466 0.7503 0.2457; neighbours 6 O at 1.91–1.95 Å
W ×1 at 0.2529 0.2489 0.7442; neighbours 6 O at 1.90–2.04 Å
W ×1 at 0.7510 0.7501 0.7517; neighbours 6 O at 1.84–2.13 Å
W ×1 at 0.7483 0.2493 0.2534; neighbours 6 O at 1.89–2.06 Å
O ×1 at 0.2059 0.7423 0.0204; neighbours 1 W at 1.93 Å, 1 Eu at 2.36 Å, 1 La at 2.67 Å, 2 K at 2.71–3.08 Å
O ×1 at 0.1970 0.2410 0.9797; neighbours 1 W at 2.04 Å, 1 Eu at 2.25 Å, 1 La at 2.52 Å, 2 K at 2.74–3.17 Å
O ×1 at 0.7811 0.8098 0.9968; neighbours 1 W at 2.13 Å, 1 Eu at 2.24 Å, 2 La at 2.48–2.56 Å, 1 K at 3.10 Å
O ×1 at 0.7866 0.1866 0.0267; neighbours 1 W at 2.00 Å, 1 Eu at 2.38 Å, 2 La at 2.49–2.55 Å, 1 K at 3.08 Å
O ×1 at 0.1882 0.9731 0.2307; neighbours 1 W at 1.91 Å, 1 Eu at 2.31 Å, 1 La at 2.58 Å, 2 K at 2.71–3.52 Å
O ×1 at 0.7660 0.0283 0.3009; neighbours 1 W at 1.89 Å, 1 Eu at 2.32 Å, 2 K at 2.66–2.75 Å, 1 La at 3.14 Å
O ×1 at 0.1977 0.0123 0.7613; neighbours 1 W at 2.02 Å, 1 Eu at 2.26 Å, 1 La at 2.38 Å, 2 K at 2.65–3.37 Å
O ×1 at 0.8051 0.9724 0.7377; neighbours 1 W at 1.90 Å, 1 Eu at 2.38 Å, 2 La at 2.65–3.14 Å, 2 K at 2.67–3.12 Å
O ×1 at 0.0219 0.6993 0.2925; neighbours 1 W at 1.95 Å, 1 Eu at 2.32 Å, 1 La at 2.48 Å, 2 K at 2.96–3.06 Å
O ×1 at 0.9903 0.7022 0.7102; neighbours 1 W at 2.05 Å, 1 Eu at 2.24 Å, 2 La at 2.43–3.30 Å, 2 K at 3.00–3.08 Å
O ×1 at 0.9809 0.2949 0.2947; neighbours 1 W at 1.98 Å, 1 Eu at 2.25 Å, 1 La at 2.42 Å, 2 K at 3.00 Å
O ×1 at 0.0336 0.3029 0.7021; neighbours 1 W at 1.90 Å, 1 Eu at 2.42 Å, 1 La at 2.43 Å, 2 K at 2.99 Å
O ×1 at 0.2958 0.7531 0.4691; neighbours 1 W at 1.92 Å, 1 Eu at 2.35 Å, 1 La at 2.67 Å, 2 K at 2.74–3.12 Å
O ×1 at 0.3005 0.2518 0.5098; neighbours 1 W at 2.02 Å, 1 Eu at 2.29 Å, 1 La at 2.50 Å, 2 K at 2.69–3.13 Å
O ×1 at 0.7163 0.6931 0.5186; neighbours 1 W at 2.03 Å, 1 Eu at 2.31 Å, 2 La at 2.56–2.59 Å, 1 K at 3.09 Å
O ×1 at 0.7136 0.3149 0.4868; neighbours 1 W at 2.06 Å, 1 Eu at 2.33 Å, 2 La at 2.40–2.56 Å, 1 K at 3.09 Å
O ×1 at 0.2970 0.5216 0.2568; neighbours 1 W at 1.94 Å, 1 Eu at 2.33 Å, 1 La at 2.47 Å, 2 K at 2.68–3.33 Å
O ×1 at 0.7133 0.4777 0.2258; neighbours 1 W at 1.93 Å, 1 Eu at 2.30 Å, 2 K at 2.69–2.97 Å, 2 La at 2.91–3.09 Å
O ×1 at 0.3186 0.4838 0.7202; neighbours 1 W at 2.03 Å, 1 Eu at 2.24 Å, 1 La at 2.41 Å, 1 K at 2.70 Å
O ×1 at 0.7249 0.5361 0.8021; neighbours 1 W at 1.84 Å, 1 Eu at 2.38 Å, 2 K at 2.63–2.76 Å, 2 La at 3.22–3.34 Å
O ×1 at 0.4731 0.7990 0.2057; neighbours 1 W at 1.94 Å, 1 Eu at 2.34 Å, 1 La at 2.50 Å, 2 K at 3.04 Å
O ×1 at 0.5193 0.8072 0.7858; neighbours 1 W at 1.99 Å, 1 Eu at 2.26 Å, 1 La at 2.42 Å, 2 K at 2.88–3.18 Å
O ×1 at 0.5112 0.2128 0.2073; neighbours 1 W at 2.01 Å, 1 Eu at 2.25 Å, 2 La at 2.46–3.28 Å, 2 K at 2.95–3.07 Å
O ×1 at 0.4709 0.1972 0.7970; neighbours 1 W at 1.90 Å, 1 Eu at 2.38 Å, 1 La at 2.43 Å, 2 K at 2.94–2.98 Å
Volume 144.1 Å³ per formula unit, formation energy -2.856 eV/atom

---

### KMgEuWO6
Space group F-43m (No. 216), 40 atoms in the conventional cell
Cell: a = 7.799 Å
K ×4 at 0.7500 0.7500 0.7500; neighbours 12 O at 2.76 Å
Eu ×4 at 0.7500 0.7500 0.2500; neighbours 12 O at 2.76 Å
Mg ×4 at 0.0000 0.0000 0.0000; neighbours 6 O at 2.00 Å
W ×4 at 0.5000 0.0000 0.0000; neighbours 6 O at 1.90 Å
O ×24 at 0.2434 0.5000 0.0000; neighbours 1 W at 1.90 Å, 1 Mg at 2.00 Å, 2 K at 2.76 Å, 2 Eu at 2.76 Å
Volume 118.6 Å³ per formula unit, formation energy -2.675 eV/atom
Same arrangement of atoms: BaCaCeNbO6, BaCaTbSbO6, BaSrNiPrO6, BaEuInNbO6

---

## Crystal structures (±0.7 kcal/mol per atom)

KTbEuNbO6
Space group F-43m (No. 216), 40 atoms in the conventional cell
Cell: a = 8.229 Å
K ×4 at 0.7500 0.2500 0.7500
Tb ×4 at 0.5000 0.5000 0.5000
Eu ×4 at 0.2500 0.2500 0.7500
Nb ×4 at 0.5000 0.5000 0.0000
O ×24 at 0.2403 0.5000 0.5000
Volume 139.3 Å³ per formula unit, formation energy −700 kcal/mol

KTbEuNbO6
Space group P4_2/mmc (No. 131), 20 atoms in the conventional cell
Cell: a = 5.825 Å, c = 8.213 Å
K ×2 at 0.5000 0.5000 0.2500
Tb ×2 at 0.0000 0.5000 0.0000
Eu ×2 at 0.0000 0.0000 0.7500
Nb ×2 at 0.0000 0.5000 0.5000
O ×8 at 0.7507 0.2300 0.0000
O ×4 at 0.0000 0.5000 0.7400
Volume 139.3 Å³ per formula unit, formation energy −703 kcal/mol

KEuO2
Space group R-3m (No. 166), 12 atoms in the conventional cell
Cell: a = 3.528 Å, c = 18.485 Å
K ×3 at 0.0000 0.0000 0.0000
Eu ×3 at 0.6667 0.3333 0.8333
O ×6 at 0.3333 0.6667 0.8962
Volume 66.4 Å³ per formula unit, formation energy −255 kcal/mol

KEuP4O12
Space group P2_1 (No. 4), 36 atoms in the conventional cell
Cell: a = 7.219 Å, b = 8.333 Å, c = 7.908 Å, β = 91.87 °
K ×2 at 0.7297 0.5588 0.2794
Eu ×2 at 0.2353 0.7476 0.2429
P ×2 at 0.4362 0.1241 0.0983
P ×2 at 0.6198 0.9931 0.3996
P ×2 at 0.8988 0.8290 0.8993
P ×2 at 0.0007 0.0989 0.3803
O ×2 at 0.4287 0.6529 0.0358
O ×2 at 0.6864 0.7811 0.8800
O ×2 at 0.4672 0.3382 0.6493
O ×2 at 0.0089 0.7036 0.7872
O ×2 at 0.6828 0.4804 0.9264
O ×2 at 0.6111 0.0495 0.5767
O ×2 at 0.1707 0.9986 0.3872
O ×2 at 0.8289 0.9840 0.3445
O ×2 at 0.9167 0.9906 0.8238
O ×2 at 0.5403 0.1322 0.2786
O ×2 at 0.9681 0.2012 0.5302
O ×2 at 0.0342 0.3001 0.9238
Volume 237.7 Å³ per formula unit, formation energy −1131 kcal/mol

KEuPO4
Space group Pnma (No. 62), 28 atoms in the conventional cell
Cell: a = 7.320 Å, b = 5.508 Å, c = 9.595 Å
K ×4 at 0.6570 0.2500 0.4152
Eu ×4 at 0.4963 0.2500 0.8046
P ×4 at 0.2285 0.2500 0.4167
O ×4 at 0.8060 0.2500 0.9333
O ×4 at 0.5187 0.2500 0.0773
O ×8 at 0.2937 0.0205 0.3397
Volume 96.7 Å³ per formula unit, formation energy −485 kcal/mol

KPdEuO3
Space group C2/m (No. 12), 24 atoms in the conventional cell
Cell: a = 13.013 Å, b = 3.903 Å, c = 7.280 Å, β = 104.55 °
K ×4 at 0.3566 0.0000 0.4365
Eu ×4 at 0.1502 0.5000 0.0777
Pd ×4 at 0.4931 0.5000 0.2236
O ×4 at 0.3301 0.5000 0.1306
O ×4 at 0.3472 0.5000 0.7253
O ×4 at 0.4941 0.0000 0.1910
Volume 89.5 Å³ per formula unit, formation energy −285 kcal/mol